# Crystal structures (computed, from a machine-learned potential, ±5 kJ/mol per atom)

### NpP4S12
Space group I4_1/a (No. 88), 68 atoms in the conventional cell, origin choice 2
Cell: a = 12.833 Å, c = 9.830 Å
Np ×4 at 0.5000 0.7500 0.6250; neighbours 8 S at 2.80–2.85 Å
P ×16 at 0.0053 0.4331 0.3809; neighbours 4 S at 1.99–2.12 Å
S ×16 at 0.3315 0.6837 0.1761; neighbours 2 P at 2.11 Å
S ×16 at 0.0803 0.6315 0.0972; neighbours 1 P at 1.99 Å, 1 Np at 2.85 Å
S ×16 at 0.9043 0.4300 0.2271; neighbours 1 P at 1.99 Å, 1 Np at 2.80 Å
Volume 404.7 Å³ per formula unit, formation energy -889 kJ/mol

### SmGdSe2
Space group R-3m (No. 166), 12 atoms in the conventional cell
Cell: a = 4.157 Å, c = 20.545 Å
Sm ×3 at 0.6667 0.3333 0.8333; neighbours 6 Se at 2.99 Å
Gd ×3 at 0.0000 0.0000 0.0000; neighbours 6 Se at 2.90 Å
Se ×6 at 0.3333 0.6667 0.9205; neighbours 3 Gd at 2.90 Å, 3 Sm at 2.99 Å
Volume 102.5 Å³ per formula unit, formation energy -833 kJ/mol

### La3Os
Space group Pnma (No. 62), 16 atoms in the conventional cell
Cell: a = 7.517 Å, b = 9.859 Å, c = 6.616 Å
La ×8 at 0.1728 0.5665 0.3316; neighbours 3 Os at 2.93–3.47 Å, 11 La at 3.62–4.06 Å
La ×4 at 0.0453 0.7500 0.8614; neighbours 3 Os at 2.84–4.06 Å, 12 La at 3.72–4.06 Å
Os ×4 at 0.3845 0.7500 0.0521; neighbours 9 La at 2.84–4.06 Å
Volume 122.6 Å³ per formula unit, formation energy -6 kJ/mol

### Ba2SrFeO6
Space group Fm-3m (No. 225), 40 atoms in the conventional cell
Cell: a = 8.392 Å
Ba ×8 at 0.7500 0.2500 0.2500; neighbours 12 O at 2.98 Å
Sr ×4 at 0.5000 0.5000 0.5000; neighbours 6 O at 2.35 Å
Fe ×4 at 0.0000 0.0000 0.0000; neighbours 6 O at 1.84 Å
O ×24 at 0.0000 0.0000 0.7802; neighbours 1 Fe at 1.84 Å, 1 Sr at 2.35 Å, 4 Ba at 2.98 Å
Volume 147.7 Å³ per formula unit, formation energy -2188 kJ/mol

### Y2Re3Si5
Space group P4/mnc (No. 128), 40 atoms in the conventional cell
Cell: a = 10.920 Å, c = 5.480 Å
Y ×8 at 0.5772 0.7377 0.5000; neighbours 9 Si at 2.82–3.21 Å, 7 Re at 3.11–3.64 Å, 4 Y at 3.86–3.96 Å
Re ×8 at 0.8773 0.8536 0.5000; neighbours 6 Si at 2.45–2.53 Å, 2 Re at 2.95 Å, 5 Y at 3.11–3.64 Å
Re ×4 at 0.5000 0.0000 0.2500; neighbours 6 Si at 2.47–2.67 Å, 2 Re at 2.74 Å, 4 Y at 3.28 Å
Si ×8 at 0.6726 0.1726 0.2500; neighbours 3 Re at 2.47–2.67 Å, 2 Si at 2.59 Å, 4 Y at 3.14–3.21 Å
Si ×4 at 0.5000 0.5000 0.2623; neighbours 4 Re at 2.53 Å, 1 Si at 2.61 Å, 4 Y at 3.02 Å
Si ×8 at 0.6864 0.9718 0.5000; neighbours 4 Re at 2.45–2.47 Å, 2 Si at 2.59 Å, 3 Y at 2.82–2.91 Å
Volume 163.4 Å³ per formula unit, formation energy -563 kJ/mol

### Ti3Se4
Space group P6_3/m (No. 176), 14 atoms in the conventional cell
Cell: a = 9.822 Å, c = 3.561 Å
Ti ×6 at 0.5116 0.6414 0.7500; neighbours 6 Se at 2.54–2.63 Å
Se ×6 at 0.6505 0.9500 0.7500; neighbours 4 Ti at 2.54–2.63 Å
Se ×2 at 0.3333 0.6667 0.2500; neighbours 6 Ti at 2.59 Å
Volume 148.7 Å³ per formula unit, formation energy -913 kJ/mol

### Na2HgPdF6
Space group Fm-3m (No. 225), 40 atoms in the conventional cell
Cell: a = 8.704 Å
Na ×8 at 0.2500 0.2500 0.7500
Hg ×4 at 0.5000 0.0000 0.0000; neighbours 6 F at 2.23 Å
Pd ×4 at 0.5000 0.0000 0.5000; neighbours 6 F at 2.13 Å
F ×24 at 0.2443 0.0000 0.0000; neighbours 1 Pd at 2.13 Å, 1 Hg at 2.23 Å
Volume 164.9 Å³ per formula unit, formation energy -1772 kJ/mol

### BaCaEuNbO6
Space group P222 (No. 16), 40 atoms in the conventional cell
Cell: a = 8.302 Å, b = 8.306 Å, c = 8.330 Å
Ba ×1 at 0.0000 0.0000 0.0000; neighbours 12 O at 2.77–3.13 Å
Ba ×1 at 0.5000 0.5000 0.5000; neighbours 12 O at 2.87–3.00 Å
Ba ×1 at 0.5000 0.0000 0.5000; neighbours 12 O at 2.62–3.48 Å
Ba ×1 at 0.0000 0.0000 0.5000; neighbours 12 O at 2.63–3.51 Å
Ca ×1 at 0.0000 0.5000 0.5000; neighbours 4 O at 2.35 Å
Ca ×1 at 0.5000 0.5000 0.0000; neighbours 8 O at 2.41–2.85 Å
Ca ×1 at 0.5000 0.0000 0.0000; neighbours 8 O at 2.38–3.11 Å
Ca ×1 at 0.0000 0.5000 0.0000; neighbours 8 O at 2.38–3.02 Å
Eu ×4 at 0.7480 0.7478 0.7544; neighbours 6 O at 2.25–2.34 Å
Nb ×4 at 0.2467 0.2587 0.2451; neighbours 6 O at 1.96–2.04 Å
O ×4 at 0.0167 0.2062 0.2604; neighbours 1 Nb at 1.96 Å, 1 Eu at 2.27 Å, 2 Ba at 2.63–2.77 Å
O ×4 at 0.2954 0.0220 0.1994; neighbours 1 Nb at 2.04 Å, 1 Eu at 2.34 Å, 1 Ca at 2.38 Å, 3 Ba at 2.97–3.51 Å
O ×4 at 0.2142 0.3101 0.0151; neighbours 1 Nb at 1.98 Å, 1 Eu at 2.25 Å, 2 Ca at 2.38–2.85 Å, 1 Ba at 3.13 Å
O ×4 at 0.4816 0.3061 0.2149; neighbours 1 Nb at 2.00 Å, 1 Eu at 2.27 Å, 2 Ca at 2.41–3.11 Å, 2 Ba at 2.87–3.48 Å
O ×4 at 0.2007 0.4853 0.3013; neighbours 1 Nb at 1.98 Å, 1 Eu at 2.27 Å, 2 Ca at 2.35–3.02 Å, 1 Ba at 2.99 Å
O ×4 at 0.2735 0.2191 0.4802; neighbours 1 Nb at 2.00 Å, 1 Eu at 2.31 Å, 3 Ba at 2.62–3.00 Å
Volume 143.6 Å³ per formula unit, formation energy -3133 kJ/mol